Crystal structures (calculated, machine-learned potential, ±5 kJ/mol per atom)

TmNiIn
Space group P-62m (No. 189), 9 atoms in the conventional cell
Cell: a = 7.357 Å, c = 3.674 Å
Tm ×3 at 0.4085 0.4085 0.0000; neighbours 5 Ni at 2.89–3.01 Å, 6 In at 3.07–3.21 Å, 6 Tm at 3.67–3.86 Å
In ×3 at 0.7430 0.7430 0.5000; neighbours 4 Ni at 2.64–2.78 Å, 6 Tm at 3.07–3.21 Å, 2 In at 3.28 Å
Ni ×2 at 0.6667 0.3333 0.5000; neighbours 3 In at 2.78 Å, 6 Tm at 2.89 Å
Ni ×1 at 0.0000 0.0000 0.0000; neighbours 6 In at 2.64 Å, 3 Tm at 3.01 Å
Volume 57.4 Å³ per formula unit, formation energy -173 kJ/mol

RbBa3Ga5Se10Cl2
Space group P1 (No. 1), 21 atoms in the conventional cell
Cell: a = 8.568 Å, b = 8.637 Å, c = 9.826 Å, α = 64.12 °, β = 64.98 °, γ = 89.98 °
Rb ×1 at 0.5081 0.6478 0.2295; neighbours 2 Cl at 3.18–3.27 Å, 8 Se at 3.44–4.21 Å
Ba ×1 at 0.2542 0.1244 0.2299; neighbours 2 Cl at 3.05–3.15 Å, 8 Se at 3.31–3.84 Å
Ba ×1 at 0.8818 0.4934 0.7749; neighbours 2 Cl at 3.06–3.10 Å, 7 Se at 3.32–3.70 Å
Ba ×1 at 0.3629 0.7621 0.7699; neighbours 2 Cl at 3.05–3.12 Å, 8 Se at 3.31–3.99 Å
Ga ×1 at 0.9932 0.9982 0.0009; neighbours 4 Se at 2.39–2.42 Å
Ga ×1 at 0.9269 0.5258 0.3384; neighbours 4 Se at 2.39 Å
Ga ×1 at 0.7439 0.1471 0.3209; neighbours 4 Se at 2.38–2.41 Å
Ga ×1 at 0.8548 0.0659 0.6698; neighbours 4 Se at 2.38–2.41 Å
Ga ×1 at 0.4716 0.2628 0.6647; neighbours 4 Se at 2.38–2.41 Å
Se ×1 at 0.6514 0.5498 0.5296; neighbours 2 Ga at 2.38 Å, 1 Rb at 3.44 Å, 2 Ba at 3.60–3.73 Å
Se ×1 at 0.8343 0.9264 0.5107; neighbours 2 Ga at 2.41 Å, 3 Ba at 3.31–3.65 Å
Se ×1 at 0.0655 0.3427 0.4978; neighbours 2 Ga at 2.39 Å, 2 Ba at 3.32–3.72 Å, 1 Rb at 3.71 Å
Se ×1 at 0.4509 0.1757 0.4699; neighbours 2 Ga at 2.39–2.41 Å, 2 Ba at 3.31–3.59 Å, 1 Rb at 3.61 Å
Se ×1 at 0.1315 0.8068 0.1551; neighbours 2 Ga at 2.39 Å, 2 Ba at 3.40–3.65 Å, 1 Rb at 3.73 Å
Se ×1 at 0.7119 0.0638 0.1314; neighbours 2 Ga at 2.38–2.41 Å, 1 Rb at 3.53 Å, 2 Ba at 3.54–3.72 Å
Se ×1 at 0.9589 0.8579 0.8494; neighbours 2 Ga at 2.39 Å, 2 Ba at 3.40–3.65 Å, 1 Rb at 3.75 Å
Se ×1 at 0.1930 0.2823 0.8547; neighbours 2 Ga at 2.39–2.42 Å, 3 Ba at 3.40–3.99 Å
Se ×1 at 0.9536 0.4236 0.1413; neighbours 2 Ga at 2.38 Å, 3 Ba at 3.70–3.75 Å, 1 Rb at 4.21 Å
Se ×1 at 0.5569 0.0456 0.8565; neighbours 2 Ga at 2.38 Å, 2 Ba at 3.54–3.84 Å, 1 Rb at 3.62 Å
Cl ×1 at 0.4999 0.4917 0.9923; neighbours 3 Ba at 3.05 Å, 1 Rb at 3.18 Å
Cl ×1 at 0.2446 0.7562 0.5123; neighbours 3 Ba at 3.10–3.15 Å, 1 Rb at 3.27 Å
Volume 577.5 Å³ per formula unit, formation energy -3075 kJ/mol

---

### LiY6B3O14
Space group P2_1/c (No. 14), 96 atoms in the conventional cell
Cell: a = 8.321 Å, b = 15.433 Å, c = 11.896 Å, β = 132.50 °
Li ×4 at 0.1068 0.8904 0.9352
Y ×4 at 0.5882 0.6659 0.1661
Y ×4 at 0.9861 0.8259 0.4477
Y ×4 at 0.5515 0.1781 0.6936
Y ×4 at 0.3347 0.5129 0.2836
Y ×4 at 0.8468 0.6429 0.5749
Y ×4 at 0.7607 0.5036 0.0614
B ×4 at 0.0427 0.8080 0.7239
B ×4 at 0.4604 0.6730 0.5291
B ×4 at 0.7900 0.0015 0.8550
O ×4 at 0.9492 0.3942 0.8002
O ×4 at 0.1458 0.5866 0.6169
O ×4 at 0.4417 0.2669 0.4936
O ×4 at 0.6372 0.2042 0.9216
O ×4 at 0.4811 0.5878 0.5096
O ×4 at 0.3037 0.0324 0.0929
O ×4 at 0.4721 0.9102 0.4635
O ×4 at 0.8193 0.5505 0.2773
O ×4 at 0.7011 0.0986 0.3932
O ×4 at 0.9528 0.7779 0.7796
O ×4 at 0.8837 0.2490 0.8208
O ×4 at 0.9371 0.5802 0.7799
O ×4 at 0.2874 0.4148 0.1246
O ×4 at 0.7246 0.7685 0.8783
Volume 281.6 Å³ per formula unit, formation energy -8270 kJ/mol

### XeSb2F12
Space group P2_1 (No. 4), 30 atoms in the conventional cell
Cell: a = 7.181 Å, b = 9.342 Å, c = 8.079 Å, β = 106.79 °
Sb ×2 at 0.5514 0.9487 0.6448
Sb ×2 at 0.1920 0.7133 0.8029
Xe ×2 at 0.1814 0.2181 0.7934
F ×2 at 0.3694 0.7902 0.6632
F ×2 at 0.7144 0.1014 0.6418
F ×2 at 0.7113 0.8739 0.8487
F ×2 at 0.6493 0.8264 0.5101
F ×2 at 0.9861 0.3516 0.7983
F ×2 at 0.3527 0.0095 0.4573
F ×2 at 0.0337 0.6468 0.9313
F ×2 at 0.3407 0.5475 0.8254
F ×2 at 0.3760 0.7919 0.9924
F ×2 at 0.0376 0.6468 0.5915
F ×2 at 0.4259 0.0547 0.7877
F ×2 at 0.0725 0.8916 0.7549
Volume 259.4 Å³ per formula unit, formation energy -2910 kJ/mol

### CaTi2O5
Space group Pmmn (No. 59), 16 atoms in the conventional cell, origin choice 2
Cell: a = 3.617 Å, b = 11.551 Å, c = 4.868 Å
Ca ×2 at 0.2500 0.7500 0.3591
Ti ×4 at 0.7500 0.5977 0.8943
O ×2 at 0.2500 0.2500 0.9593
O ×4 at 0.2500 0.5758 0.0319
O ×4 at 0.7500 0.8739 0.5508
Volume 101.7 Å³ per formula unit, formation energy -2603 kJ/mol

### DyMn6Ge6
Space group P6/mmm (No. 191), 13 atoms in the conventional cell
Cell: a = 5.180 Å, c = 8.130 Å
Dy ×1 at 0.0000 0.0000 0.0000
Mn ×6 at 0.5000 0.5000 0.7490
Ge ×2 at 0.0000 0.0000 0.6546
Ge ×2 at 0.6667 0.3333 0.0000
Ge ×2 at 0.6667 0.3333 0.5000
Volume 188.9 Å³ per formula unit, formation energy -427 kJ/mol
Same arrangement of atoms: YMn6Ge6, DyCr6Ge6, TbMn6Ge6, MgNi6Ge6

### SrCeHg2
Space group Fm-3m (No. 225), 16 atoms in the conventional cell
Cell: a = 7.725 Å
Sr ×4 at 0.0000 0.0000 0.5000
Ce ×4 at 0.5000 0.0000 0.5000
Hg ×8 at 0.2500 0.2500 0.7500
Volume 115.2 Å³ per formula unit, formation energy -221 kJ/mol
Same arrangement of atoms: TbAu2Cd, ScZnHg2, GdErZn2, BaHg2Sn

### MgCu3Bi4O12
Space group P1 (No. 1), 20 atoms in the conventional cell
Cell: a = 6.600 Å, b = 6.782 Å, c = 7.057 Å, α = 109.47 °, β = 110.87 °, γ = 105.56 °
Mg ×1 at 0.2124 0.0051 0.0288
Cu ×1 at 0.4907 0.4780 0.0210
Cu ×1 at 0.9955 0.5229 0.5194
Cu ×1 at 0.4793 0.9865 0.4567
Bi ×1 at 0.6543 0.0305 0.9653
Bi ×1 at 0.4723 0.4893 0.4971
Bi ×1 at 0.9860 0.5119 0.9902
Bi ×1 at 0.9758 0.9733 0.4786
O ×1 at 0.8179 0.7016 0.5783
O ×1 at 0.1381 0.3102 0.4630
O ×1 at 0.8440 0.4362 0.1889
O ×1 at 0.6472 0.5324 0.8360
O ×1 at 0.1288 0.8655 0.2281
O ×1 at 0.5248 0.2058 0.3435
O ×1 at 0.3756 0.1273 0.8780
O ×1 at 0.8034 0.1589 0.7433
O ×1 at 0.1662 0.6567 0.8527
O ×1 at 0.2635 0.4079 0.1364
O ×1 at 0.4033 0.7776 0.5829
O ×1 at 0.6211 0.8222 0.2118
Volume 250.0 Å³ per formula unit, formation energy -2036 kJ/mol